Polymorphs of CaMg6Bi (computed, ±7 meV/atom)

1) Amm2, 200.6 Å³ per formula unit, energy above the lowest 0 meV/atom; a = 5.334 Å, b = 6.323 Å, c = 11.895 Å
   Ca (0.500, 0.000, 0.174): 2 Bi at 3.16 Å, 10 Mg at 3.32–3.41 Å
   Mg (0.500, 0.249, 0.420): 8 Mg at 3.15–3.26 Å, 2 Bi at 3.29–3.44 Å, 2 Ca at 3.33–3.41 Å
   Mg (0.000, 0.752, 0.073): 7 Mg at 3.13–3.51 Å, 2 Bi at 3.29 Å, 2 Ca at 3.32 Å
   Mg (0.000, 0.000, 0.341): 8 Mg at 3.16–3.24 Å, 2 Ca at 3.32 Å
   Mg (0.000, 0.500, 0.335): 10 Mg at 3.16–3.51 Å, 2 Bi at 3.36 Å
   Bi (0.500, 0.500, 0.163): 2 Ca at 3.16 Å, 10 Mg at 3.29–3.44 Å

2) Amm2, 202.1 Å³ per formula unit, energy above the lowest 13 meV/atom; a = 5.179 Å, b = 6.682 Å, c = 11.682 Å
   Ca (0.500, 0.500, 0.322): 2 Bi at 3.22 Å, 10 Mg at 3.34–3.39 Å
   Mg (0.500, 0.233, 0.075): 7 Mg at 3.11–3.48 Å, 2 Bi at 3.29 Å, 2 Ca at 3.34–3.39 Å
   Mg (0.500, 0.000, 0.341): 10 Mg at 3.20–3.48 Å, 2 Ca at 3.35 Å
   Mg (0.000, 0.760, 0.425): 8 Mg at 3.13–3.47 Å, 2 Bi at 3.15–3.58 Å, 2 Ca at 3.35 Å
   Mg (0.000, 0.000, 0.180): 10 Mg at 3.20–3.45 Å, 2 Bi at 3.35 Å
   Bi (0.000, 0.500, 0.157): 10 Mg at 3.15–3.58 Å, 2 Ca at 3.22 Å

* * *

Crystal structures (±0.7 kcal/mol per atom)

### CaMgEuBiO6
Space group F-43m (No. 216), 40 atoms in the conventional cell
Cell: a = 7.950 Å
Ca ×4 at 0.5000 0.5000 0.5000; neighbours 12 O at 2.81 Å
Eu ×4 at 0.0000 0.0000 0.0000; neighbours 12 O at 2.81 Å
Mg ×4 at 0.7500 0.2500 0.2500; neighbours 6 O at 1.96 Å
Bi ×4 at 0.2500 0.2500 0.2500; neighbours 6 O at 2.01 Å
O ×24 at 0.5031 0.2500 0.2500; neighbours 1 Mg at 1.96 Å, 1 Bi at 2.01 Å, 2 Eu at 2.81 Å, 2 Ca at 2.81 Å
Volume 125.6 Å³ per formula unit, formation energy -523 kcal/mol

### CaNiEuBiO6
Space group F-43m (No. 216), 40 atoms in the conventional cell
Cell: a = 7.942 Å
Ca ×4 at 0.5000 0.5000 0.0000; neighbours 12 O at 2.81 Å
Eu ×4 at 0.5000 0.0000 0.0000; neighbours 12 O at 2.81 Å
Ni ×4 at 0.7500 0.7500 0.7500; neighbours 6 O at 1.95 Å
Bi ×4 at 0.7500 0.2500 0.7500; neighbours 6 O at 2.02 Å
O ×24 at 0.5043 0.7500 0.7500; neighbours 1 Ni at 1.95 Å, 1 Bi at 2.02 Å, 2 Eu at 2.81 Å, 2 Ca at 2.81 Å
Volume 125.2 Å³ per formula unit, formation energy -432 kcal/mol

### SrCaEuBiO6
Space group P1 (No. 1), 40 atoms in the conventional cell
Cell: a = 8.315 Å, b = 8.331 Å, c = 8.398 Å, α = 90.35 °, β = 90.06 °, γ = 90.20 °
Sr ×1 at 0.4804 0.5013 0.9781; neighbours 11 O at 2.50–3.38 Å
Sr ×1 at 0.5189 0.0021 0.4981; neighbours 10 O at 2.53–3.08 Å
Sr ×1 at 0.9865 0.4993 0.5064; neighbours 7 O at 2.42–3.13 Å
Sr ×1 at 0.9765 0.5042 0.9927; neighbours 10 O at 2.57–3.24 Å
Ca ×1 at 0.0251 0.0016 0.4593; neighbours 8 O at 2.43–3.01 Å
Ca ×1 at 0.5163 0.0027 0.0067; neighbours 6 O at 2.30–2.83 Å
Ca ×1 at 0.0539 0.9993 0.0051; neighbours 6 O at 2.33–2.64 Å
Ca ×1 at 0.4482 0.4993 0.5063; neighbours 7 O at 2.34–3.14 Å
Eu ×1 at 0.2581 0.7463 0.2465; neighbours 6 O at 2.26–2.30 Å
Eu ×1 at 0.2437 0.2442 0.7477; neighbours 6 O at 2.24–2.31 Å
Eu ×1 at 0.7504 0.7572 0.7497; neighbours 6 O at 2.25–2.29 Å
Eu ×1 at 0.7505 0.2524 0.2510; neighbours 6 O at 2.25–2.33 Å
Bi ×1 at 0.7471 0.2462 0.7531; neighbours 6 O at 2.08–2.10 Å
Bi ×1 at 0.7524 0.7529 0.2524; neighbours 6 O at 2.08–2.11 Å
Bi ×1 at 0.2550 0.2500 0.2473; neighbours 6 O at 2.06–2.11 Å
Bi ×1 at 0.2469 0.7524 0.7470; neighbours 6 O at 2.06–2.12 Å
O ×1 at 0.3088 0.8116 0.9850; neighbours 1 Bi at 2.12 Å, 1 Eu at 2.30 Å, 2 Ca at 2.35–2.64 Å, 1 Sr at 2.96 Å
O ×1 at 0.3039 0.1864 0.0092; neighbours 1 Bi at 2.11 Å, 1 Eu at 2.31 Å, 2 Ca at 2.34–2.59 Å, 1 Sr at 3.01 Å
O ×1 at 0.6972 0.7157 0.0138; neighbours 1 Bi at 2.08 Å, 1 Eu at 2.29 Å, 2 Sr at 2.55–2.92 Å, 1 Ca at 2.83 Å
O ×1 at 0.6875 0.2844 0.9921; neighbours 1 Bi at 2.09 Å, 1 Eu at 2.25 Å, 2 Sr at 2.50–3.02 Å, 1 Ca at 2.74 Å
O ×1 at 0.2827 0.0092 0.3078; neighbours 1 Bi at 2.09 Å, 1 Eu at 2.26 Å, 1 Ca at 2.49 Å, 1 Sr at 2.53 Å
O ×1 at 0.6767 0.9904 0.2300; neighbours 1 Bi at 2.09 Å, 1 Eu at 2.27 Å, 1 Ca at 2.30 Å, 1 Sr at 2.61 Å
O ×1 at 0.2571 0.9868 0.6699; neighbours 1 Bi at 2.06 Å, 1 Eu at 2.24 Å, 1 Sr at 2.62 Å, 1 Ca at 2.62 Å
O ×1 at 0.6650 0.0119 0.7758; neighbours 1 Bi at 2.08 Å, 1 Eu at 2.25 Å, 1 Ca at 2.30 Å, 1 Sr at 2.63 Å
O ×1 at 0.9933 0.8148 0.2043; neighbours 1 Bi at 2.11 Å, 1 Eu at 2.30 Å, 2 Ca at 2.33–2.65 Å, 1 Sr at 3.13 Å
O ×1 at 0.0115 0.7858 0.8191; neighbours 1 Bi at 2.07 Å, 1 Eu at 2.26 Å, 1 Ca at 2.38 Å, 1 Sr at 2.78 Å
O ×1 at 0.0144 0.1895 0.2137; neighbours 1 Bi at 2.08 Å, 1 Eu at 2.28 Å, 2 Ca at 2.38–2.60 Å, 1 Sr at 3.24 Å
O ×1 at 0.9833 0.2066 0.8280; neighbours 1 Bi at 2.09 Å, 1 Eu at 2.29 Å, 1 Ca at 2.36 Å, 1 Sr at 2.83 Å
O ×1 at 0.2053 0.6922 0.5068; neighbours 1 Bi at 2.10 Å, 1 Eu at 2.28 Å, 1 Sr at 2.42 Å, 2 Ca at 2.59–3.01 Å
O ×1 at 0.2032 0.3035 0.4864; neighbours 1 Bi at 2.10 Å, 1 Eu at 2.28 Å, 1 Sr at 2.44 Å, 2 Ca at 2.61–2.92 Å
O ×1 at 0.8149 0.8009 0.4902; neighbours 1 Bi at 2.10 Å, 1 Eu at 2.28 Å, 1 Ca at 2.43 Å, 2 Sr at 2.90–2.98 Å
O ×1 at 0.8127 0.2015 0.5164; neighbours 1 Bi at 2.09 Å, 1 Eu at 2.33 Å, 1 Ca at 2.48 Å, 2 Sr at 2.87–2.95 Å
O ×1 at 0.2245 0.4858 0.1757; neighbours 1 Bi at 2.07 Å, 1 Eu at 2.26 Å, 2 Sr at 2.58–2.70 Å
O ×1 at 0.8242 0.5143 0.2658; neighbours 1 Bi at 2.08 Å, 1 Eu at 2.27 Å, 2 Sr at 2.43–2.62 Å
O ×1 at 0.2169 0.5094 0.8015; neighbours 1 Bi at 2.09 Å, 1 Eu at 2.26 Å, 3 Sr at 2.57–3.13 Å, 1 Ca at 3.14 Å
O ×1 at 0.8042 0.4895 0.7345; neighbours 1 Bi at 2.09 Å, 1 Eu at 2.28 Å, 3 Sr at 2.45–3.38 Å
O ×1 at 0.5173 0.6985 0.3201; neighbours 1 Bi at 2.09 Å, 1 Eu at 2.28 Å, 1 Ca at 2.36 Å, 2 Sr at 2.93–3.31 Å
O ×1 at 0.4868 0.6993 0.7050; neighbours 1 Bi at 2.07 Å, 1 Eu at 2.27 Å, 1 Ca at 2.37 Å, 2 Sr at 2.83–3.08 Å
O ×1 at 0.4906 0.2986 0.3077; neighbours 1 Bi at 2.06 Å, 1 Eu at 2.25 Å, 1 Ca at 2.38 Å, 2 Sr at 2.96–3.25 Å
O ×1 at 0.5081 0.3022 0.6941; neighbours 1 Bi at 2.10 Å, 1 Eu at 2.30 Å, 1 Ca at 2.34 Å, 2 Sr at 2.91–2.99 Å
Volume 145.4 Å³ per formula unit, formation energy -589 kcal/mol

### SrCaEuBiO6
Space group P42_12 (No. 90), 20 atoms in the conventional cell
Cell: a = 5.862 Å, c = 8.548 Å
Sr ×2 at 0.0000 0.0000 0.5000; neighbours 8 O at 2.62–2.93 Å
Ca ×2 at 0.0000 0.0000 0.0000; neighbours 8 O at 2.52–2.93 Å
Eu ×2 at 0.0000 0.5000 0.2481; neighbours 6 O at 2.18–2.27 Å
Bi ×2 at 0.0000 0.5000 0.7542; neighbours 6 O at 2.04–2.08 Å
O ×2 at 0.0000 0.5000 0.9932; neighbours 1 Bi at 2.04 Å, 1 Eu at 2.18 Å, 4 Ca at 2.93 Å
O ×2 at 0.0000 0.5000 0.5106; neighbours 1 Bi at 2.08 Å, 1 Eu at 2.24 Å, 4 Sr at 2.93 Å
O ×8 at 0.1603 0.1847 0.7570; neighbours 1 Bi at 2.07 Å, 1 Eu at 2.27 Å, 1 Ca at 2.52 Å, 1 Sr at 2.62 Å
Volume 146.9 Å³ per formula unit, formation energy -575 kcal/mol

### CaBiF5
Space group P1 (No. 1), 14 atoms in the conventional cell
Cell: a = 3.972 Å, b = 5.523 Å, c = 8.349 Å, α = 88.13 °, β = 89.89 °, γ = 89.91 °
Ca ×1 at 0.3977 0.4751 0.2728; neighbours 10 F at 2.30–2.99 Å
Ca ×1 at 0.3932 0.4766 0.7686; neighbours 8 F at 2.30–2.50 Å
Bi ×1 at 0.9614 0.9711 0.5030; neighbours 8 F at 2.16–2.81 Å
Bi ×1 at 0.8910 0.9804 0.0080; neighbours 8 F at 2.17–2.60 Å
F ×1 at 0.8879 0.2674 0.8135; neighbours 1 Bi at 2.23 Å, 2 Ca at 2.30–2.34 Å
F ×1 at 0.3651 0.0661 0.3314; neighbours 2 Bi at 2.20–2.81 Å, 1 Ca at 2.30 Å
F ×1 at 0.9000 0.7434 0.7649; neighbours 2 Ca at 2.45–2.50 Å, 2 Bi at 2.45–2.50 Å
F ×1 at 0.3782 0.1064 0.6421; neighbours 2 Bi at 2.17–2.70 Å, 1 Ca at 2.33 Å
F ×1 at 0.3767 0.6689 0.5189; neighbours 2 Ca at 2.31–2.35 Å, 1 Bi at 2.35 Å
F ×1 at 0.3926 0.6777 0.0148; neighbours 2 Ca at 2.37–2.39 Å, 2 Bi at 2.59 Å
F ×1 at 0.8899 0.3563 0.4608; neighbours 1 Bi at 2.16 Å, 2 Ca at 2.58–2.62 Å
F ×1 at 0.3884 0.1634 0.9865; neighbours 2 Bi at 2.22–2.24 Å, 2 Ca at 2.47–2.99 Å
F ×1 at 0.8925 0.7488 0.2605; neighbours 2 Bi at 2.42 Å, 2 Ca at 2.48–2.51 Å
F ×1 at 0.8852 0.2983 0.1543; neighbours 1 Bi at 2.17 Å, 2 Ca at 2.39–2.48 Å
Volume 91.5 Å³ per formula unit, formation energy -510 kcal/mol

### CaLaFeBiO6
Space group P1 (No. 1), 10 atoms in the conventional cell
Cell: a = 5.481 Å, b = 5.605 Å, c = 5.791 Å, α = 92.71 °, β = 111.22 °, γ = 116.34 °
Ca ×1 at 0.5331 0.2993 0.8137; neighbours 7 O at 2.33–3.02 Å
La ×1 at 0.0056 0.5242 0.5022; neighbours 6 O at 2.36–2.49 Å
Fe ×1 at 0.9323 0.9651 0.9397; neighbours 5 O at 1.81–1.93 Å
Bi ×1 at 0.4672 0.8344 0.2179; neighbours 5 O at 2.07–2.66 Å
O ×1 at 0.9092 0.7064 0.1376; neighbours 1 Fe at 1.88 Å, 1 Ca at 2.37 Å, 1 La at 2.38 Å, 1 Bi at 2.66 Å
O ×1 at 0.0664 0.2627 0.8146; neighbours 1 Fe at 1.81 Å, 1 La at 2.40 Å, 2 Ca at 2.48–3.02 Å
O ×1 at 0.1985 0.8859 0.8605; neighbours 1 Fe at 1.89 Å, 1 Bi at 2.18 Å, 1 Ca at 2.34 Å, 1 La at 2.38 Å
O ×1 at 0.8252 0.1411 0.1385; neighbours 1 Fe at 1.88 Å, 1 Bi at 2.18 Å, 1 Ca at 2.48 Å, 1 La at 2.49 Å
O ×1 at 0.5107 0.1804 0.4124; neighbours 1 Bi at 2.07 Å, 1 Ca at 2.33 Å, 1 La at 2.36 Å
O ×1 at 0.5518 0.7004 0.6629; neighbours 1 Fe at 1.93 Å, 1 Ca at 2.42 Å, 1 La at 2.47 Å, 1 Bi at 2.65 Å
Volume 143.9 Å³ per formula unit, formation energy -514 kcal/mol

### CaLaFeBiO6
Space group P1 (No. 1), 10 atoms in the conventional cell
Cell: a = 5.348 Å, b = 5.788 Å, c = 6.022 Å, α = 61.73 °, β = 63.88 °, γ = 63.20 °
Ca ×1 at 0.2339 0.2291 0.2110; neighbours 7 O at 2.38–2.93 Å
La ×1 at 0.4814 0.5043 0.5114; neighbours 6 O at 2.31–2.44 Å
Fe ×1 at 0.9990 0.0053 0.9890; neighbours 6 O at 1.84–2.19 Å
Bi ×1 at 0.6906 0.7412 0.8350; neighbours 4 O at 2.17–2.28 Å
O ×1 at 0.6874 0.8613 0.1459; neighbours 1 Fe at 1.87 Å, 1 Bi at 2.28 Å, 1 Ca at 2.42 Å, 1 La at 2.44 Å
O ×1 at 0.3228 0.1331 0.8343; neighbours 1 Fe at 1.87 Å, 1 Bi at 2.23 Å, 1 La at 2.31 Å, 1 Ca at 2.38 Å
O ×1 at 0.3100 0.6568 0.8681; neighbours 1 Fe at 2.16 Å, 1 Bi at 2.21 Å, 1 La at 2.36 Å, 1 Ca at 2.43 Å
O ×1 at 0.7480 0.3428 0.1477; neighbours 1 Bi at 2.17 Å, 1 Fe at 2.19 Å, 1 La at 2.39 Å, 2 Ca at 2.53–2.93 Å
O ×1 at 0.1139 0.8220 0.2917; neighbours 1 Fe at 1.84 Å, 1 La at 2.39 Å, 1 Ca at 2.49 Å
O ×1 at 0.9130 0.2042 0.6660; neighbours 1 Fe at 1.87 Å, 1 La at 2.44 Å, 1 Ca at 2.49 Å
Volume 140.3 Å³ per formula unit, formation energy -505 kcal/mol

### CaLaFeBiO6
Space group Pc (No. 7), 20 atoms in the conventional cell
Cell: a = 5.608 Å, b = 5.832 Å, c = 9.777 Å, β = 124.53 °
Ca ×2 at 0.2338 0.1926 0.7503; neighbours 8 O at 2.35–2.88 Å
La ×2 at 0.7648 0.6940 0.7502; neighbours 9 O at 2.39–3.34 Å
Fe ×2 at 0.0009 0.2478 0.9992; neighbours 6 O at 2.01–2.06 Å
Bi ×2 at 0.5019 0.2459 0.5014; neighbours 6 O at 2.17–2.22 Å
O ×2 at 0.6527 0.7139 0.2622; neighbours 1 Fe at 2.03 Å, 1 Bi at 2.20 Å, 1 Ca at 2.35 Å, 1 La at 2.48 Å
O ×2 at 0.8725 0.5416 0.0569; neighbours 1 Fe at 2.06 Å, 1 Bi at 2.21 Å, 1 Ca at 2.40 Å, 2 La at 2.67–2.84 Å
O ×2 at 0.2375 0.5601 0.4462; neighbours 1 Fe at 2.02 Å, 1 Bi at 2.22 Å, 1 Ca at 2.39 Å, 2 La at 2.67–2.87 Å
O ×2 at 0.3397 0.2070 0.2384; neighbours 1 Fe at 2.02 Å, 1 Bi at 2.20 Å, 2 La at 2.39–3.34 Å, 1 Ca at 2.42 Å
O ×2 at 0.1318 0.0366 0.4421; neighbours 1 Fe at 2.02 Å, 1 Bi at 2.18 Å, 1 La at 2.42 Å, 2 Ca at 2.62–2.88 Å
O ×2 at 0.7644 0.0583 0.0531; neighbours 1 Fe at 2.01 Å, 1 Bi at 2.17 Å, 1 La at 2.41 Å, 2 Ca at 2.65–2.87 Å
Volume 131.7 Å³ per formula unit, formation energy -536 kcal/mol

* * *

Crystal structure (±3 kJ/mol per atom)

### CaBiF5
Space group P2_1/c (No. 14), 28 atoms in the conventional cell
Cell: a = 6.055 Å, b = 11.058 Å, c = 7.615 Å, β = 126.32 °
Ca ×4; neighbours 7 F at 2.25–2.45 Å
Bi ×4; neighbours 7 F at 2.11–2.74 Å
F ×4; neighbours 1 Bi at 2.25 Å, 2 Ca at 2.31–2.35 Å
F ×4; neighbours 1 Bi at 2.25 Å, 2 Ca at 2.32 Å
F ×4; neighbours 1 Bi at 2.21 Å, 1 Ca at 2.25 Å
F ×4; neighbours 2 Bi at 2.23–2.74 Å, 1 Ca at 2.26 Å
F ×4; neighbours 2 Bi at 2.11–2.62 Å, 1 Ca at 2.45 Å
Volume 102.7 Å³ per formula unit, formation energy -2121 kJ/mol

* * *

Polymorphs of CaFeBiO5 (±7 meV/atom)

1) P2_1/c, 120.4 Å³ per formula unit, relative energy 0 meV/atom; a = 5.809 Å, b = 10.332 Å, c = 8.389 Å, β = 107.0 °
   Ca (0.529, 0.902, 0.178): 6 O at 2.22–2.54 Å
   Fe (0.111, 0.618, 0.939): 5 O at 1.89–2.26 Å
   Bi (0.014, 0.099, 0.157): 6 O at 2.03–2.15 Å
   O (0.850, 0.047, 0.345): 2 Fe at 1.91–2.26 Å, 1 Bi at 2.14 Å, 1 Ca at 2.48 Å
   O (0.272, 0.981, 0.315): 1 Fe at 1.89 Å, 1 Bi at 2.07 Å, 1 Ca at 2.28 Å
   O (0.166, 0.223, 0.685): 1 Fe at 1.97 Å, 1 Bi at 2.03 Å, 1 Ca at 2.22 Å
   O (0.788, 0.545, 0.514): 2 Bi at 2.11–2.15 Å, 2 Ca at 2.38–2.54 Å
   O (0.727, 0.281, 0.528): 1 Fe at 1.91 Å, 1 Bi at 2.11 Å, 1 Ca at 2.29 Å
2) Pbca, 116.3 Å³ per formula unit, relative energy 50 meV/atom; a = 5.400 Å, b = 15.714 Å, c = 10.960 Å
   Ca (0.512, 0.057, 0.860): 7 O at 2.32–2.44 Å
   Fe (0.980, 0.905, 0.897): 4 O at 1.68–1.85 Å
   Bi (0.971, 0.262, 0.346): 5 O at 2.10–2.56 Å
   O (0.907, 0.806, 0.816): 1 Fe at 1.85 Å, 2 Bi at 2.17–2.33 Å
   O (0.306, 0.429, 0.553): 1 Fe at 1.68 Å, 2 Ca at 2.41–2.44 Å
   O (0.258, 0.344, 0.263): 2 Bi at 2.10–2.21 Å, 2 Ca at 2.32–2.44 Å
   O (0.623, 0.985, 0.678): 1 Fe at 1.68 Å, 2 Ca at 2.37–2.42 Å
   O (0.178, 0.620, 0.510): 1 Fe at 1.69 Å, 1 Ca at 2.41 Å, 1 Bi at 2.56 Å

* * *

Crystal structure (±0.03 eV/atom)

CaBi2O4
Space group Fd-3m (No. 227), 56 atoms in the conventional cell, origin choice 2
Cell: a = 9.891 Å
Ca ×8 at 0.6250 0.6250 0.1250; neighbours 4 O at 2.28 Å
Bi ×16 at 0.7500 0.7500 0.5000; neighbours 6 O at 2.40 Å
O ×32 at 0.0081 0.2419 0.5081; neighbours 1 Ca at 2.28 Å, 3 Bi at 2.40 Å
Volume 121.0 Å³ per formula unit, formation energy -1.599 eV/atom

* * *

Polymorphs of CaBiF5 (±1.1 kcal/mol)

1) P2_1/c, 102.7 Å³ per formula unit, relative energy 2.8 kcal/mol
   Ca: 7 F at 2.25–2.45 Å
   Bi: 7 F at 2.11–2.74 Å
   F: 1 to 2 Bi at 2.11–2.74 Å, 1 to 2 Ca at 2.25–2.45 Å
2) P1, 91.5 Å³ per formula unit, relative energy 0.0 kcal/mol
   Ca: 8 to 10 F at 2.30–2.99 Å
   Bi: 8 F at 2.16–2.81 Å
   F: 1 to 2 Bi at 2.16–2.81 Å, 1 to 2 Ca at 2.30–2.99 Å